Crystal structures (computed, machine-learned potential, ±0.05 eV/atom)

### Mg6MnSi
Space group Amm2 (No. 38), 16 atoms in the conventional cell
Cell: a = 4.939 Å, b = 6.082 Å, c = 10.612 Å
Mg ×4 at 0.0000 0.2493 0.4171; neighbours 8 Mg at 3.03–3.05 Å, 2 Mn at 3.04–3.07 Å, 2 Si at 3.04–3.07 Å
Mg ×4 at 0.5000 0.7510 0.0847; neighbours 8 Mg at 3.01–3.11 Å, 2 Mn at 3.03 Å, 2 Si at 3.04 Å
Mg ×2 at 0.5000 0.0000 0.3297; neighbours 2 Mn at 3.00 Å, 10 Mg at 3.01–3.11 Å
Mg ×2 at 0.5000 0.5000 0.3292; neighbours 2 Si at 3.00 Å, 10 Mg at 3.01–3.11 Å
Mn ×2 at 0.0000 0.0000 0.1687; neighbours 10 Mg at 3.00–3.07 Å, 2 Si at 3.04 Å
Si ×2 at 0.0000 0.5000 0.1688; neighbours 10 Mg at 3.00–3.07 Å, 2 Mn at 3.04 Å
Volume 159.4 Å³ per formula unit, formation energy 0.089 eV/atom

### Mg14MnSi
Space group Amm2 (No. 38), 32 atoms in the conventional cell
Cell: a = 10.114 Å, b = 6.241 Å, c = 10.814 Å
Mg ×2 at 0.0000 0.5000 0.6654; neighbours 12 Mg at 3.09–3.21 Å
Mg ×2 at 0.0000 0.0000 0.6664; neighbours 12 Mg at 3.11–3.21 Å
Mg ×4 at 0.5000 0.7517 0.4114; neighbours 8 Mg at 3.04–3.14 Å, 2 Mn at 3.05–3.19 Å, 1 Si at 3.05 Å
Mg ×4 at 0.0000 0.7490 0.4182; neighbours 12 Mg at 3.09–3.23 Å
Mg ×8 at 0.2643 0.7508 0.5858; neighbours 1 Si at 2.99 Å, 1 Mn at 2.99 Å, 10 Mg at 3.04–3.23 Å
Mg ×4 at 0.2519 0.0000 0.3315; neighbours 1 Mn at 3.07 Å, 11 Mg at 3.07–3.16 Å
Mg ×4 at 0.2553 0.5000 0.3321; neighbours 1 Si at 3.04 Å, 11 Mg at 3.05–3.16 Å
Mn ×2 at 0.5000 0.5000 0.6686; neighbours 10 Mg at 2.99–3.19 Å, 2 Si at 3.12 Å
Si ×2 at 0.5000 0.0000 0.6693; neighbours 8 Mg at 2.99–3.05 Å, 2 Mn at 3.12 Å
Volume 341.3 Å³ per formula unit, formation energy 0.049 eV/atom